Relaxed crystal structures (computed, from a machine-learned potential, ±0.03 eV per atom)

### RbCrF3
Space group P4/mmm (No. 123), 5 atoms in the conventional cell
Cell: a = 4.286 Å, c = 4.000 Å
Rb ×1 at 0.0000 0.0000 0.5000; neighbours 12 F at 2.93–3.03 Å
Cr ×1 at 0.5000 0.5000 0.0000; neighbours 6 F at 2.00–2.14 Å
F ×2 at 0.5000 0.0000 0.0000; neighbours 2 Cr at 2.14 Å, 4 Rb at 2.93 Å
F ×1 at 0.5000 0.5000 0.5000; neighbours 2 Cr at 2.00 Å, 4 Rb at 3.03 Å
Volume 73.5 Å³ per formula unit, formation energy -14.26 eV per formula unit

### Rb3CrF7
Space group P4/mbm (No. 127), 22 atoms in the conventional cell
Cell: a = 7.993 Å, c = 5.781 Å
Rb ×4 at 0.1907 0.6907 0.5000; neighbours 10 F at 2.75–2.96 Å
Rb ×2 at 0.5000 0.5000 0.0000; neighbours 14 F at 2.89–3.48 Å
Cr ×2 at 0.0000 0.5000 0.0000; neighbours 6 F at 1.80–1.85 Å
F ×8 at 0.3889 0.8889 0.7769; neighbours 1 Cr at 1.80 Å, 5 Rb at 2.75–3.48 Å
F ×2 at 0.0000 0.0000 0.5000; neighbours 6 Rb at 2.89 Å
F ×4 at 0.8365 0.3365 0.0000; neighbours 1 Cr at 1.85 Å, 4 Rb at 2.91–2.99 Å
Volume 184.7 Å³ per formula unit, formation energy -31.89 eV per formula unit

### Rb3CrF6
Space group R-3m (No. 166), 30 atoms in the conventional cell
Cell: a = 10.797 Å, c = 8.878 Å
Rb ×9 at 0.1667 0.3333 0.8333; neighbours 6 F at 2.73–2.95 Å
Cr ×3 at 0.6667 0.3333 0.3333; neighbours 6 F at 1.92 Å
F ×18 at 0.4952 0.2476 0.4516; neighbours 1 Cr at 1.92 Å, 3 Rb at 2.73–2.95 Å
Volume 298.8 Å³ per formula unit, formation energy -29.73 eV per formula unit

### RbCrF5
Space group Pmc2_1 (No. 26), 28 atoms in the conventional cell
Cell: a = 5.542 Å, b = 7.629 Å, c = 9.866 Å
Rb ×2 at 0.0000 0.8808 0.9856; neighbours 13 F at 2.77–3.51 Å
Rb ×2 at 0.5000 0.3759 0.1370; neighbours 14 F at 2.78–3.65 Å
Cr ×2 at 0.5000 0.8827 0.2407; neighbours 6 F at 1.75–1.95 Å
Cr ×2 at 0.0000 0.5784 0.3382; neighbours 6 F at 1.75–1.95 Å
F ×4 at 0.7714 0.5432 0.9210; neighbours 1 Cr at 1.77 Å, 3 Rb at 2.90–3.24 Å
F ×4 at 0.2484 0.7032 0.2363; neighbours 2 Cr at 1.95 Å, 2 Rb at 3.02–3.14 Å
F ×4 at 0.7274 0.0463 0.2361; neighbours 1 Cr at 1.77 Å, 3 Rb at 2.94–3.16 Å
F ×2 at 0.0000 0.2412 0.9484; neighbours 1 Cr at 1.75 Å, 3 Rb at 2.77–3.49 Å
F ×2 at 0.0000 0.5607 0.6943; neighbours 1 Cr at 1.77 Å, 2 Rb at 2.87 Å
F ×2 at 0.5000 0.8449 0.0640; neighbours 1 Cr at 1.77 Å, 3 Rb at 2.89–3.65 Å
F ×2 at 0.5000 0.8510 0.4166; neighbours 1 Cr at 1.75 Å, 3 Rb at 2.78–3.51 Å
Volume 104.3 Å³ per formula unit, formation energy -19.42 eV per formula unit

### Rb2CrF6
Space group I4/mmm (No. 139), 18 atoms in the conventional cell
Cell: a = 5.826 Å, c = 8.757 Å
Rb ×4 at 0.5000 0.0000 0.7500; neighbours 12 F at 2.93–3.02 Å
Cr ×2 at 0.5000 0.5000 0.5000; neighbours 6 F at 1.80–1.85 Å
F ×8 at 0.7184 0.7184 0.5000; neighbours 1 Cr at 1.80 Å, 4 Rb at 3.02 Å
F ×4 at 0.5000 0.5000 0.7117; neighbours 1 Cr at 1.85 Å, 4 Rb at 2.93 Å
Volume 148.6 Å³ per formula unit, formation energy -26.04 eV per formula unit

### Rb3CrF6
Space group Fm-3m (No. 225), 40 atoms in the conventional cell
Cell: a = 8.971 Å
Rb ×8 at 0.2500 0.7500 0.2500; neighbours 12 F at 3.19 Å
Rb ×4 at 0.0000 0.0000 0.0000; neighbours 6 F at 2.58 Å
Cr ×4 at 0.5000 0.5000 0.5000; neighbours 6 F at 1.90 Å
F ×24 at 0.7119 0.5000 0.5000; neighbours 1 Cr at 1.90 Å, 5 Rb at 2.58–3.19 Å
Volume 180.5 Å³ per formula unit, formation energy -30.64 eV per formula unit

### RbCrF6
Space group R-3 (No. 148), 24 atoms in the conventional cell
Cell: a = 7.386 Å, c = 7.332 Å
Rb ×3 at 0.3333 0.6667 0.6667; neighbours 12 F at 2.90–3.01 Å
Cr ×3 at 0.3333 0.6667 0.1667; neighbours 6 F at 1.76 Å
F ×18 at 0.3931 0.8841 0.3058; neighbours 1 Cr at 1.76 Å, 2 Rb at 2.90–3.01 Å
Volume 115.5 Å³ per formula unit, formation energy -19.55 eV per formula unit

### Rb2TlCrF6
Space group Fm-3m (No. 225), 40 atoms in the conventional cell
Cell: a = 8.978 Å
Rb ×8 at 0.7500 0.7500 0.2500; neighbours 12 F at 3.19 Å
Tl ×4 at 0.0000 0.0000 0.0000; neighbours 6 F at 2.59 Å
Cr ×4 at 0.5000 0.5000 0.5000; neighbours 6 F at 1.90 Å
F ×24 at 0.7119 0.0000 0.0000; neighbours 1 Cr at 1.90 Å, 1 Tl at 2.59 Å, 4 Rb at 3.19 Å
Volume 180.9 Å³ per formula unit, formation energy -27.96 eV per formula unit